# MgZnLa2MnO6 polymorphs (calculated, from a machine-learned potential, ±7 meV/atom)

1) P1, 155.4 Å³ per formula unit, relative energy 14 meV/atom; a = 5.654 Å, b = 5.669 Å, c = 6.470 Å, α = 64.1 °, β = 89.9 °, γ = 60.1 °
   La: 6 O at 2.32–2.53 Å
   Mg: 6 O at 2.08–2.31 Å
   Mn: 6 O at 2.14–2.43 Å
   Zn: 3 O at 1.95 Å
   O: 1 Mg at 2.08–2.31 Å, 1 Mn at 2.14–2.43 Å, 2 La at 2.32–2.53 Å, 0 to 1 Zn at 1.95 Å

2) P1, 153.9 Å³ per formula unit, relative energy 0 meV/atom; a = 5.521 Å, b = 5.669 Å, c = 6.388 Å, α = 92.4 °, β = 114.8 °, γ = 117.6 °
   La: 7 O at 2.35–3.34 Å
   Mg: 4 O at 1.92–1.98 Å
   Mn: 5 O at 2.15–2.21 Å
   Zn: 4 O at 1.94–1.98 Å
   O: 0 to 1 Zn at 1.94–1.98 Å, 0 to 1 Mn at 2.15–2.21 Å, 2 to 3 La at 2.35–3.34 Å, 0 to 1 Mg at 1.92–1.98 Å

# MgZnLa2TiO6 polymorphs

A) R3, 159.7 Å³ per formula unit, energy above the lowest 197 meV/atom
   La: 6 O at 2.36–2.65 Å
   Mg: 3 O at 1.93 Å
   Ti: 3 O at 1.88 Å
   Zn: 6 O at 2.14–2.26 Å
   O: 0 to 1 Mg at 1.93 Å, 1 Zn at 2.14–2.26 Å, 2 La at 2.36–2.65 Å, 0 to 1 Ti at 1.88 Å
B) P1, 163.1 Å³ per formula unit, energy above the lowest 0 meV/atom
   La: 6 O at 2.29–2.69 Å
   Mg: 4 O at 1.94–1.99 Å
   Ti: 5 O at 1.84–2.21 Å
   Zn: 2 O at 2.12–2.22 Å
   O: 0 to 1 Mg at 1.94–1.99 Å, 0 to 1 Zn at 2.12–2.22 Å, 2 La at 2.29–2.69 Å, 0 to 1 Ti at 1.84–2.21 Å
C) P1, 159.6 Å³ per formula unit, energy above the lowest 11 meV/atom
   La: 6 O at 2.39–2.70 Å
   Mg: 5 O at 2.01–2.21 Å
   Ti: 6 O at 1.88–2.09 Å
   Zn: 2 O at 2.03–2.17 Å
   O: 1 Ti at 1.88–2.09 Å, 0 to 1 Mg at 2.01–2.21 Å, 2 La at 2.39–2.70 Å, 0 to 1 Zn at 2.03–2.17 Å

# AX (Pm-3m), lattice parameter a in Å (±0.7%)

| A \ X | Zn | Cd | Hg |
| --- | --- | --- | --- |
| La | 3.74 | 3.90 | 3.85 |
| Sm | 3.60 | 3.77 |  |
| Eu | 3.78 | 3.94 | 3.87 |
| Ho | 3.52 | 3.68 |  |
| Er | 3.50 | 3.67 | 3.63 |
| Lu |  | 3.63 | 3.59 |

# Relaxed crystal structure (±0.03 eV/atom)

### BaZnLa2O5
Space group I4/mcm (No. 140), 36 atoms in the conventional cell
Cell: a = 6.873 Å, c = 11.549 Å
Ba ×4 at 0.0000 0.0000 0.2500; neighbours 10 O at 2.89–2.96 Å
La ×8 at 0.3267 0.8267 0.0000; neighbours 8 O at 2.34–2.68 Å
Zn ×4 at 0.0000 0.5000 0.2500; neighbours 4 O at 1.95 Å
O ×16 at 0.1454 0.6454 0.1333; neighbours 1 Zn at 1.95 Å, 3 La at 2.34–2.68 Å, 2 Ba at 2.96 Å
O ×4 at 0.5000 0.5000 0.0000; neighbours 4 La at 2.54 Å, 2 Ba at 2.89 Å
Volume 136.4 Å³ per formula unit, formation energy -3.149 eV/atom

# Relaxed crystal structures (±1.2 kcal/mol per atom)

MgZnLa2TiO6
Space group P1 (No. 1), 11 atoms in the conventional cell
Cell: a = 5.503 Å, b = 5.891 Å, c = 5.948 Å, α = 113.66 °, β = 109.83 °, γ = 91.56 °
La ×1; neighbours 6 O at 2.29–2.69 Å
La ×1; neighbours 6 O at 2.38–2.56 Å
Mg ×1; neighbours 4 O at 1.94–1.99 Å
Ti ×1; neighbours 5 O at 1.84–2.21 Å
Zn ×1; neighbours 2 O at 2.12–2.22 Å
O ×1; neighbours 1 Mg at 1.99 Å, 1 Zn at 2.12 Å, 2 La at 2.42–2.49 Å
O ×1; neighbours 1 Mg at 1.94 Å, 1 Ti at 2.21 Å, 2 La at 2.29–2.39 Å
O ×1; neighbours 1 Ti at 1.91 Å, 1 Mg at 1.95 Å, 2 La at 2.56 Å
O ×1; neighbours 1 Ti at 1.89 Å, 1 Mg at 1.97 Å, 2 La at 2.49–2.69 Å
O ×1; neighbours 1 Ti at 1.84 Å, 2 La at 2.38–2.50 Å
O ×1; neighbours 1 Ti at 1.86 Å, 1 Zn at 2.22 Å, 2 La at 2.54 Å
Volume 163.1 Å³ per formula unit, formation energy -744 kcal/mol

NdPtGe2
Space group Immm (No. 71), 32 atoms in the conventional cell
Cell: a = 4.373 Å, b = 8.729 Å, c = 16.365 Å
Nd ×4; neighbours 4 Pt at 3.28 Å, 10 Ge at 3.28–3.38 Å, 6 Nd at 3.94–4.48 Å
Nd ×4; neighbours 9 Ge at 3.02–3.64 Å, 6 Pt at 3.23–3.25 Å, 4 Nd at 3.94–4.37 Å
Ge ×4; neighbours 1 Ge at 2.44 Å, 2 Pt at 2.48 Å, 5 Nd at 3.36–3.64 Å
Ge ×4; neighbours 1 Ge at 2.43 Å, 2 Pt at 2.52 Å, 6 Nd at 3.04–3.28 Å
Ge ×8; neighbours 3 Pt at 2.48–2.65 Å, 1 Ge at 2.63 Å, 4 Nd at 3.02–3.38 Å
Pt ×8; neighbours 5 Ge at 2.48–2.65 Å, 5 Nd at 3.23–3.28 Å
Volume 78.1 Å³ per formula unit, formation energy -91 kcal/mol

CuEu2Se2O
Space group Cm (No. 8), 12 atoms in the conventional cell
Cell: a = 12.097 Å, b = 5.925 Å, c = 3.681 Å, β = 107.38 °
Eu ×2; neighbours 2 O at 2.30 Å, 4 Se at 2.95 Å
Eu ×2; neighbours 2 O at 2.61–2.63 Å, 4 Se at 2.97–3.03 Å
Cu ×2; neighbours 4 Se at 2.52–2.62 Å
Se ×2; neighbours 2 Cu at 2.52–2.54 Å, 4 Eu at 2.96–3.03 Å
Se ×2; neighbours 2 Cu at 2.58–2.62 Å, 4 Eu at 2.95–2.97 Å
O ×2; neighbours 4 Eu at 2.30–2.63 Å
Volume 125.9 Å³ per formula unit, formation energy -246 kcal/mol

LaNi2Zn3
Space group P6/mmm (No. 191), 6 atoms in the conventional cell
Cell: a = 5.287 Å, c = 4.065 Å
La ×1 at 0.0000 0.0000 0.0000; neighbours 6 Ni at 3.05 Å, 12 Zn at 3.33 Å, 2 La at 4.07 Å
Zn ×3 at 0.5000 0.0000 0.5000; neighbours 4 Ni at 2.54 Å, 4 Zn at 2.64 Å, 4 La at 3.33 Å
Ni ×2 at 0.3333 0.6667 0.0000; neighbours 6 Zn at 2.54 Å, 3 La at 3.05 Å, 3 Ni at 3.05 Å
Volume 98.4 Å³ per formula unit, formation energy -51 kcal/mol
Same arrangement of atoms: EuAg2Al3, GdPd2Al3, CeCu2Zn3, CeNi2Al3

Pb5CrP2O13
Space group Pnma (No. 62), 84 atoms in the conventional cell
Cell: a = 13.501 Å, b = 10.240 Å, c = 9.303 Å
Cr ×4 at 0.4987 0.7500 0.5718; neighbours 4 O at 1.65–1.66 Å
P ×8 at 0.1587 0.9673 0.4291; neighbours 4 O at 1.54 Å
Pb ×8 at 0.9217 0.9442 0.2097; neighbours 7 O at 2.32–3.04 Å
Pb ×4 at 0.7363 0.2500 0.3010; neighbours 7 O at 2.51–2.76 Å
Pb ×4 at 0.2795 0.2500 0.6509; neighbours 6 O at 2.25–3.04 Å
Pb ×4 at 0.4761 0.7500 0.9681; neighbours 5 O at 2.26–2.51 Å
O ×4 at 0.1137 0.2500 0.6728; neighbours 4 Pb at 2.25–2.32 Å
O ×8 at 0.8277 0.6148 0.5956; neighbours 1 P at 1.54 Å, 3 Pb at 2.51–3.04 Å
O ×4 at 0.8926 0.2500 0.1558; neighbours 1 Cr at 1.66 Å, 1 Pb at 2.51 Å
O ×8 at 0.2398 0.6083 0.3474; neighbours 1 P at 1.54 Å, 2 Pb at 2.35–2.57 Å
O ×8 at 0.4442 0.4207 0.8783; neighbours 1 P at 1.54 Å, 2 Pb at 2.41–2.50 Å
O ×8 at 0.0680 0.1197 0.1089; neighbours 1 Cr at 1.65 Å, 3 Pb at 2.76–3.04 Å
O ×8 at 0.1664 0.5597 0.5925; neighbours 1 P at 1.55 Å, 2 Pb at 2.49–2.55 Å
O ×4 at 0.4806 0.2500 0.6042; neighbours 1 Cr at 1.66 Å, 3 Pb at 2.58–2.75 Å
Volume 321.5 Å³ per formula unit, formation energy -894 kcal/mol

BeH2O2
Space group P2_1 (No. 4), 60 atoms in the conventional cell
Cell: a = 8.527 Å, b = 4.641 Å, c = 10.767 Å, β = 96.09 °
Be ×2 at 0.1103 0.9053 0.1777; neighbours 4 O at 1.55–1.69 Å
Be ×2 at 0.2967 0.4091 0.1766; neighbours 4 O at 1.56–1.69 Å
Be ×2 at 0.5939 0.0950 0.1856; neighbours 4 O at 1.53–1.80 Å
Be ×2 at 0.1986 0.1482 0.7958; neighbours 4 O at 1.47–1.94 Å
Be ×2 at 0.0227 0.3252 0.5838; neighbours 4 O at 1.58–1.72 Å
Be ×2 at 0.4853 0.2782 0.4192; neighbours 4 O at 1.62–1.65 Å
H ×2 at 0.0513 0.3689 0.1559; neighbours 1 O at 0.96 Å
H ×2 at 0.4471 0.1364 0.8367; neighbours 1 O at 0.97 Å
H ×2 at 0.1539 0.6193 0.8472; neighbours 1 O at 0.98 Å
H ×2 at 0.3410 0.8741 0.1283; neighbours 1 O at 0.97 Å
H ×2 at 0.2081 0.9795 0.3668; neighbours 1 O at 0.97 Å
H ×2 at 0.0844 0.2642 0.9672; neighbours 1 O at 0.98 Å
H ×2 at 0.1067 0.7934 0.5931; neighbours 1 O at 0.97 Å
H ×2 at 0.2747 0.5515 0.3582; neighbours 1 O at 0.97 Å
H ×2 at 0.3179 0.4930 0.6345; neighbours 1 O at 0.97 Å
H ×2 at 0.2443 0.7663 0.9615; neighbours 1 O at 1.01 Å
H ×2 at 0.3307 0.0887 0.5567; neighbours 1 O at 0.98 Å
H ×2 at 0.4238 0.2491 0.0245; neighbours 1 O at 0.98 Å
O ×2 at 0.1303 0.2396 0.1301; neighbours 1 H at 0.96 Å, 2 Be at 1.65 Å
O ×2 at 0.2565 0.7355 0.1116; neighbours 1 H at 0.97 Å, 2 Be at 1.69 Å
O ×2 at 0.9384 0.7751 0.1237; neighbours 1 H at 0.98 Å, 2 Be at 1.63 Å
O ×2 at 0.1252 0.8676 0.3213; neighbours 1 H at 0.97 Å, 2 Be at 1.55–1.72 Å
O ×2 at 0.4411 0.2481 0.1159; neighbours 1 H at 0.98 Å, 2 Be at 1.60–1.63 Å
O ×2 at 0.3437 0.4185 0.3208; neighbours 1 H at 0.97 Å, 2 Be at 1.56–1.65 Å
O ×2 at 0.6282 0.7715 0.1358; neighbours 1 H at 0.97 Å, 2 Be at 1.63–1.68 Å
O ×2 at 0.5989 0.1179 0.3275; neighbours 1 H at 0.97 Å, 2 Be at 1.53–1.63 Å
O ×2 at 0.7647 0.2673 0.1331; neighbours 2 H at 0.98–1.01 Å, 2 Be at 1.80–1.94 Å
O ×2 at 0.0595 0.6489 0.5356; neighbours 1 H at 0.97 Å, 2 Be at 1.62 Å
O ×2 at 0.4142 0.0344 0.5054; neighbours 1 H at 0.98 Å, 2 Be at 1.62 Å
O ×2 at 0.1676 0.1684 0.6591; neighbours 2 Be at 1.47–1.58 Å
Volume 35.3 Å³ per formula unit, formation energy -216 kcal/mol

Fe2PO4F
Space group C2/c (No. 15), 64 atoms in the conventional cell
Cell: a = 12.927 Å, b = 6.477 Å, c = 9.813 Å, β = 118.53 °
Fe ×8 at 0.3431 0.6024 0.6441; neighbours 2 F at 2.02–2.41 Å, 4 O at 2.03–2.13 Å
Fe ×8 at 0.0590 0.7260 0.0040; neighbours 1 F at 2.02 Å, 4 O at 2.04–2.15 Å
P ×8 at 0.1731 0.4092 0.3067; neighbours 4 O at 1.53 Å
O ×8 at 0.7884 0.1411 0.8045; neighbours 1 P at 1.54 Å, 2 Fe at 2.03–2.15 Å
O ×8 at 0.6314 0.7202 0.3626; neighbours 1 P at 1.54 Å, 2 Fe at 2.04–2.12 Å
O ×8 at 0.0780 0.4662 0.1427; neighbours 1 P at 1.53 Å, 2 Fe at 2.08–2.10 Å
O ×8 at 0.6933 0.0862 0.4204; neighbours 1 P at 1.53 Å, 2 Fe at 2.10–2.13 Å
F ×8 at 0.4831 0.6047 0.6054; neighbours 3 Fe at 2.02–2.41 Å
Volume 90.2 Å³ per formula unit, formation energy -413 kcal/mol

Sr2Cu2YBi2O8
Space group C222 (No. 21), 60 atoms in the conventional cell
Cell: a = 5.389 Å, b = 30.191 Å, c = 5.387 Å
Sr ×8 at 0.2516 0.1381 0.7517; neighbours 9 O at 2.61–2.83 Å
Y ×4 at 0.2500 0.2500 0.7502; neighbours 8 O at 2.38–2.40 Å
Cu ×8 at 0.7500 0.1981 0.7500; neighbours 5 O at 1.91–2.42 Å
Bi ×8 at 0.7743 0.0494 0.7251; neighbours 3 O at 2.08–2.20 Å
O ×8 at 0.7390 0.1179 0.7602; neighbours 1 Bi at 2.08 Å, 1 Cu at 2.42 Å, 4 Sr at 2.70–2.83 Å
O ×4 at 0.5000 0.2983 0.0000; neighbours 2 Cu at 1.91 Å, 2 Y at 2.40 Å, 2 Sr at 2.71 Å
O ×4 at 0.0000 0.2016 0.5000; neighbours 2 Cu at 1.91 Å, 2 Y at 2.40 Å, 2 Sr at 2.71 Å
O ×8 at 0.1790 0.0538 0.6794; neighbours 2 Bi at 2.20 Å, 1 Sr at 2.61 Å
O ×4 at 0.5000 0.2026 0.0000; neighbours 2 Cu at 1.91 Å, 2 Y at 2.38 Å, 2 Sr at 2.71 Å
O ×4 at 0.0000 0.2979 0.5000; neighbours 2 Cu at 1.91 Å, 2 Y at 2.39 Å, 2 Sr at 2.71 Å
Volume 219.1 Å³ per formula unit, formation energy -711 kcal/mol

Li2CoTiO4
Space group Imma (No. 74), 32 atoms in the conventional cell
Cell: a = 5.861 Å, b = 5.878 Å, c = 8.344 Å
Li ×4 at 0.5000 0.5000 0.5000; neighbours 6 O at 2.06–2.10 Å
Li ×4 at 0.7500 0.2500 0.7500; neighbours 6 O at 2.17–2.23 Å
Ti ×4 at 0.2500 0.7500 0.7500; neighbours 6 O at 1.94–1.99 Å
Co ×4 at 0.0000 0.5000 0.5000; neighbours 6 O at 2.06–2.12 Å
O ×8 at 0.7548 0.7500 0.5174; neighbours 1 Ti at 1.94 Å, 2 Co at 2.06 Å, 3 Li at 2.10–2.23 Å
O ×8 at 0.5000 0.4780 0.2540; neighbours 2 Ti at 1.99 Å, 3 Li at 2.06–2.17 Å, 1 Co at 2.12 Å
Volume 71.9 Å³ per formula unit, formation energy -450 kcal/mol

AgCr4InS8
Space group F-43m (No. 216), 56 atoms in the conventional cell
Cell: a = 10.172 Å
Cr ×16 at 0.6291 0.1291 0.1291; neighbours 6 S at 2.36–2.46 Å
In ×4 at 0.7500 0.7500 0.2500; neighbours 4 S at 2.44 Å
Ag ×4 at 0.0000 0.0000 0.0000; neighbours 4 S at 2.45 Å
S ×16 at 0.3888 0.3888 0.3888; neighbours 1 In at 2.44 Å, 3 Cr at 2.46 Å
S ×16 at 0.8609 0.3609 0.3609; neighbours 3 Cr at 2.36 Å, 1 Ag at 2.45 Å
Volume 263.1 Å³ per formula unit, formation energy -275 kcal/mol
Same arrangement of atoms: CuFeRh4S8, CdMnCr4Se8, ZnMnCr4S8, ZnCdCr4Se8

Pr2ReC2
Space group Pnma (No. 62), 20 atoms in the conventional cell
Cell: a = 6.623 Å, b = 5.333 Å, c = 10.145 Å
Pr ×4 at 0.5262 0.2500 0.2820; neighbours 4 C at 2.62–2.82 Å, 5 Re at 3.26–3.88 Å, 8 Pr at 3.37–3.84 Å
Pr ×4 at 0.6934 0.2500 0.9501; neighbours 5 C at 2.59–2.67 Å, 5 Re at 3.15–3.67 Å, 10 Pr at 3.50–4.96 Å
Re ×4 at 0.2706 0.7500 0.3598; neighbours 3 C at 1.92–2.03 Å, 10 Pr at 3.15–3.88 Å
C ×4 at 0.6857 0.7500 0.9594; neighbours 1 Re at 1.92 Å, 5 Pr at 2.62–2.82 Å
C ×4 at 0.5341 0.7500 0.2579; neighbours 2 Re at 1.97–2.03 Å, 4 Pr at 2.59–2.68 Å
Volume 89.6 Å³ per formula unit, formation energy -40 kcal/mol

### La3Zn
Space group Pm-3m (No. 221), 4 atoms in the conventional cell
Cell: a = 4.954 Å
La ×3 at 0.5000 0.0000 0.0000; neighbours 14 La at 3.50–4.95 Å, 4 Zn at 3.50 Å
Zn ×1 at 0.5000 0.5000 0.5000; neighbours 12 La at 3.50 Å
Volume 121.6 Å³ per formula unit, formation energy -4 kcal/mol

### LaZn4
Space group Cmcm (No. 63), 20 atoms in the conventional cell
Cell: a = 6.259 Å, b = 10.326 Å, c = 6.055 Å
La ×4 at 0.0000 0.2350 0.7500; neighbours 17 Zn at 3.25–3.57 Å, 4 La at 4.37 Å
Zn ×8 at 0.7189 0.0000 0.5000; neighbours 7 Zn at 2.56–3.03 Å, 4 La at 3.36–3.41 Å
Zn ×4 at 0.0000 0.6488 0.7500; neighbours 5 Zn at 2.49–2.56 Å, 4 La at 3.25 Å
Zn ×4 at 0.0000 0.8898 0.7500; neighbours 5 Zn at 2.49–2.58 Å, 5 La at 3.29–3.57 Å
Volume 97.8 Å³ per formula unit, formation energy -38 kcal/mol